Crystal structures (computed, from a machine-learned potential, ±0.05 eV per atom)

### Tl2Ba2CuO6
Space group I4/mmm (No. 139), 22 atoms in the conventional cell
Cell: a = 3.838 Å, c = 23.406 Å
Ba ×4 at 0.5000 0.5000 0.4193; neighbours 9 O at 2.69–3.06 Å
Tl ×4 at 0.5000 0.5000 0.2022; neighbours 6 O at 1.97–2.72 Å
Cu ×2 at 0.5000 0.5000 0.0000; neighbours 4 O at 1.92 Å
O ×4 at 0.5000 0.5000 0.2888; neighbours 5 Tl at 2.03–2.72 Å, 1 Ba at 3.06 Å
O ×4 at 0.0000 0.0000 0.3821; neighbours 1 Tl at 1.97 Å, 4 Ba at 2.85 Å
O ×4 at 0.5000 0.0000 0.5000; neighbours 2 Cu at 1.92 Å, 4 Ba at 2.69 Å
Volume 172.4 Å³ per formula unit, formation energy -18.23 eV per formula unit

### Sm2Pd2Pb
Space group P4/mbm (No. 127), 10 atoms in the conventional cell
Cell: a = 7.754 Å, c = 3.746 Å
Sm ×4 at 0.3250 0.8250 0.5000; neighbours 6 Pd at 2.88–3.01 Å, 4 Pb at 3.42 Å, 7 Sm at 3.75–4.05 Å
Pd ×4 at 0.1252 0.6252 0.0000; neighbours 1 Pd at 2.75 Å, 6 Sm at 2.88–3.01 Å, 2 Pb at 3.06 Å
Pb ×2 at 0.0000 0.0000 0.0000; neighbours 4 Pd at 3.06 Å, 8 Sm at 3.42 Å
Volume 112.6 Å³ per formula unit, formation energy -4.60 eV per formula unit
Same arrangement of atoms: Sm2Au2In, Yb2Pd2Cd, Dy2Ni2Sn, Pr2Pd2Pb